# Mixtures of solids and their lowest-energy products at 0 K (calculated)

Pr2O3 + Na: no products of lower energy found
3 PdO + 2 Ga ⟶ 3 Pd + Ga2O3   -760 ± 15 kJ/mol
HoBr3 + GdBr3: no products of lower energy found
3 MnCl2 + 2 Ho ⟶ 3 Mn + 2 HoCl3   -452 ± 20 kJ/mol
CdTe + Mo: no products of lower energy found
WTe2 + Tm2Te3: no products of lower energy found
Y2Se3 + WSe2: no products of lower energy found
PtS + Gd2S3: no products of lower energy found

* * *

3 ReS2 + 7 Pt ⟶ Re3Pt + 6 PtS   −8 ± 13 kcal/mol
SnS + Ca ⟶ Sn + CaS   −89 ± 2 kcal/mol
CeI3 + Mn: no products of lower energy found
2 ZrI4 + 19 Pt ⟶ Pt3I8 + 2 ZrPt8   −5 ± 13 kcal/mol
TiCl4 + TmCl3: no products of lower energy found
4 BaF2 + 3 ErF3 ⟶ Ba4Er3F17   −26 ± 4 kcal/mol
Ir2S3 + Gd2S3: no products of lower energy found
RhF3 + PF5: no products of lower energy found
2 SnI2 + KI ⟶ KSn2I5   −1 ± 1.3 kcal/mol
Nd2Te3 + ZnTe: no products of lower energy found